Lowest-energy products of mixtures of solids, 0 K (computed)

DyF3 + Bi: no products of lower energy found
BaF2 + Al: no products of lower energy found
PbCl2 + W: no products of lower energy found
LiBr + Na ⟶ Li + NaBr   -10 ± 6 kJ/mol